# Lowest-energy products of mixtures of solids, 0 K (computed, from a machine-learned potential)

LaCl3 + PbCl2: no products of lower energy found

TmN + NH3: no products of lower energy found

Tb2O3 + W: no products of lower energy found

* * *

# La3Cl polymorphs (±3 kJ/mol)

1) Pm-3m, 119.5 Å³ per formula unit, relative energy 236.8 kJ/mol; a = 4.925 Å
   La (0.500, 0.000, 0.000): 4 Cl at 3.48 Å
   Cl (0.500, 0.500, 0.500): 12 La at 3.48 Å

2) Cmmm, 130.4 Å³ per formula unit, relative energy 0.0 kJ/mol; a = 5.940 Å, b = 11.326 Å, c = 3.876 Å
   La (0.500, 0.808, 0.000): 2 Cl at 2.91 Å
   La (0.500, 0.500, 0.500): 2 Cl at 2.97 Å
   Cl (0.000, 0.500, 0.500): 6 La at 2.91–2.97 Å

* * *

# Lowest-energy products of mixtures of solids, 0 K

LaCl3 + In: no products of lower energy found
RbI + Rh: no products of lower energy found
SrO + V: no products of lower energy found

* * *

# Crystal structures (±0.7 kcal/mol per atom)

### LaCl3
Space group P6_3/m (No. 176), 8 atoms in the conventional cell
Cell: a = 7.434 Å, c = 4.348 Å
La ×2 at 0.6667 0.3333 0.7500; neighbours 9 Cl at 2.93 Å
Cl ×6 at 0.6133 0.6992 0.7500; neighbours 3 La at 2.93 Å
Volume 104.0 Å³ per formula unit, formation energy −257 kcal/mol
Same arrangement of atoms: EuCl3, UCl3, CeCl3, PuCl3

---

### LaCl
Space group R-3m (No. 166), 12 atoms in the conventional cell
Cell: a = 4.024 Å, c = 28.039 Å
La ×6 at 0.6667 0.3333 0.1128; neighbours 3 Cl at 2.91 Å
Cl ×6 at 0.3333 0.6667 0.2833; neighbours 3 La at 2.91 Å
Volume 65.5 Å³ per formula unit, formation energy −76 kcal/mol
Same arrangement of atoms: LaBr, TbCl, YCl

---

### Na2LiLaCl6
Space group Fm-3m (No. 225), 40 atoms in the conventional cell
Cell: a = 10.408 Å
Na ×8 at 0.7500 0.7500 0.2500
Li ×4 at 0.0000 0.0000 0.0000; neighbours 6 Cl at 2.48 Å
La ×4 at 0.0000 0.5000 0.0000; neighbours 6 Cl at 2.73 Å
Cl ×24 at 0.2622 0.0000 0.5000; neighbours 1 Li at 2.48 Å, 1 La at 2.73 Å
Volume 281.9 Å³ per formula unit, formation energy −498 kcal/mol
Same arrangement of atoms: Na2LiBiCl6, Na2LiBiF6

---

### Rb2LiLaCl6
Space group Fm-3m (No. 225), 40 atoms in the conventional cell
Cell: a = 10.490 Å
Rb ×8 at 0.2500 0.2500 0.2500; neighbours 12 Cl at 3.71 Å
Li ×4 at 0.0000 0.0000 0.0000; neighbours 6 Cl at 2.51 Å
La ×4 at 0.5000 0.0000 0.0000; neighbours 6 Cl at 2.74 Å
Cl ×24 at 0.7611 0.0000 0.0000; neighbours 1 Li at 2.51 Å, 1 La at 2.74 Å, 4 Rb at 3.71 Å
Volume 288.6 Å³ per formula unit, formation energy −556 kcal/mol
Same arrangement of atoms: K2CuSbBr6, Cs2CuCeI6, Sr2ZrNbO6, K2LiCeF6

---

### La6N3S4Cl
Space group Pnma (No. 62), 56 atoms in the conventional cell
Cell: a = 11.710 Å, b = 4.105 Å, c = 27.097 Å
La ×4 at 0.7340 0.7500 0.0658; neighbours 1 N at 2.19 Å, 5 S at 2.96–3.03 Å
La ×4 at 0.5576 0.2500 0.4259; neighbours 2 N at 2.47 Å, 5 S at 2.82–3.28 Å
La ×4 at 0.4074 0.7500 0.0401; neighbours 3 N at 2.37–2.47 Å, 4 S at 3.02–3.29 Å
La ×4 at 0.7439 0.7500 0.3303; neighbours 2 N at 2.42 Å, 3 S at 2.77–3.59 Å, 2 Cl at 3.06 Å
La ×4 at 0.8814 0.7500 0.7054; neighbours 2 N at 2.53 Å, 3 S at 2.93–2.97 Å, 2 Cl at 3.04–3.34 Å
La ×4 at 0.9473 0.7500 0.1909; neighbours 2 N at 2.26–2.38 Å, 2 S at 2.89 Å, 2 Cl at 3.03 Å
S ×4 at 0.7112 0.7500 0.8965; neighbours 5 La at 2.77–3.02 Å
S ×4 at 0.5408 0.7500 0.1363; neighbours 5 La at 2.93–3.59 Å
S ×4 at 0.1468 0.7500 0.9946; neighbours 6 La at 2.97–3.29 Å
S ×4 at 0.3211 0.2500 0.3608; neighbours 6 La at 2.89–3.28 Å
N ×4 at 0.4019 0.2500 0.9895; neighbours 4 La at 2.19–2.47 Å
N ×4 at 0.9350 0.2500 0.8751; neighbours 4 La at 2.26–2.47 Å
N ×4 at 0.6163 0.7500 0.2601; neighbours 4 La at 2.38–2.53 Å
Cl ×4 at 0.6326 0.7500 0.7658; neighbours 6 La at 3.03–3.34 Å
Volume 325.7 Å³ per formula unit, formation energy −680 kcal/mol

---

### Na3La5Cl18
Space group P-6 (No. 174), 26 atoms in the conventional cell
Cell: a = 7.520 Å, c = 12.969 Å
Na ×1 at 0.0000 0.0000 0.5000; neighbours 9 Cl at 2.98–3.07 Å
Na ×2 at 0.6667 0.3333 0.3515; neighbours 6 Cl at 2.70–3.20 Å
La ×2 at 0.0000 0.0000 0.8330; neighbours 9 Cl at 2.90–2.98 Å
La ×2 at 0.3333 0.6667 0.3359; neighbours 9 Cl at 2.93–2.97 Å
La ×1 at 0.3333 0.6667 0.0000; neighbours 9 Cl at 2.93–2.96 Å
Cl ×3 at 0.9712 0.2482 0.0000; neighbours 3 La at 2.94–2.96 Å
Cl ×6 at 0.9763 0.2519 0.3294; neighbours 2 Na at 2.70–2.98 Å, 2 La at 2.90–2.93 Å
Cl ×6 at 0.0526 0.6328 0.8341; neighbours 3 La at 2.93–2.98 Å
Cl ×3 at 0.0431 0.6152 0.5000; neighbours 2 La at 2.93 Å, 3 Na at 3.07–3.20 Å
Volume 635.2 Å³ per formula unit, formation energy −1575 kcal/mol

* * *

# Solid-state reactions, energies at 0 K

4 LaCl3 + Hf3N4 = 4 LaN + 3 HfCl4   1395 ± 80 kJ/mol
3 Na2Se + Sc2Te3 = 3 Na2Te + Sc2Se3   -123 ± 40 kJ/mol
2 K3N + Al2Te3 = 3 K2Te + 2 AlN   -1758 ± 40 kJ/mol

* * *

# Bond lengths by coordination number

bond   neighbours  average length, median (Å)  average length, middle 80% (Å)  crystals  example
La–Cl  6           2.74                        2.73–2.79                       27        Rb2CuLaCl6
Ce–Cl  6           2.71                        2.70–2.72                       24        Na2LiCeCl6
Pr–Cl  6           2.70                        2.69–2.91                       27        Rb3PrCl6
Nd–Cl  6           2.68                        2.67–2.71                       24        Cs2NdAuCl6
Sm–Cl  6           2.66                        2.65–2.68                       26        K2NaSmCl6
Eu–Cl  6           2.65                        2.64–2.80                       27        CsEuTa6Cl18
Gd–Cl  6           2.64                        2.63–2.67                       21        K2LiGdCl6
Tb–Cl  6           2.62                        2.61–2.63                       25        K2LiTbCl6
Dy–Cl  6           2.61                        2.60–2.63                       24        Rb2AgDyCl6
Ho–Cl  6           2.61                        2.60–2.64                       14        Cs2HoCl5
Er–Cl  6           2.59                        2.58–2.62                       31        Cs2ErCl5
Tm–Cl  6           2.58                        2.57–2.61                       30        Na2LiTmCl6
Yb–Cl  6           2.60                        2.57–2.75                       8         Cs2KYbCl6
Lu–Cl  6           2.56                        2.55–2.59                       29        Na2CuLuCl6